Crystal structures (computed, ±0.05 eV/atom)

Mo3WTe6S2
Space group P3m1 (No. 156), 12 atoms in the conventional cell
Cell: a = 3.413 Å, c = 37.037 Å
Te ×1 at 0.3333 0.6667 0.3259; neighbours 3 W at 2.70 Å
Te ×1 at 0.3333 0.6667 0.7081; neighbours 3 Mo at 2.69 Å
Te ×1 at 0.6667 0.3333 0.4175; neighbours 3 Mo at 2.70 Å
Te ×1 at 0.6667 0.3333 0.5170; neighbours 3 Mo at 2.70 Å
Te ×1 at 0.3333 0.6667 0.2261; neighbours 3 W at 2.70 Å
Te ×1 at 0.3333 0.6667 0.6087; neighbours 3 Mo at 2.70 Å
Mo ×1 at 0.3333 0.6667 0.1012; neighbours 6 S at 2.47 Å
Mo ×1 at 0.3333 0.6667 0.4672; neighbours 6 Te at 2.70 Å, 6 Mo at 3.41 Å
Mo ×1 at 0.6667 0.3333 0.6585; neighbours 6 Te at 2.69 Å, 6 Mo at 3.41 Å
W ×1 at 0.6667 0.3333 0.2760; neighbours 6 Te at 2.70 Å, 6 W at 3.41 Å
S ×1 at 0.6667 0.3333 0.0611; neighbours 3 Mo at 2.47 Å
S ×1 at 0.6667 0.3333 0.1414; neighbours 3 Mo at 2.47 Å
Volume 373.5 Å³ per formula unit, formation energy -0.362 eV/atom

YCoIn5
Space group P4/mmm (No. 123), 7 atoms in the conventional cell
Cell: a = 4.512 Å, c = 7.393 Å
Y ×1 at 0.0000 0.0000 0.0000; neighbours 12 In at 3.19 Å, 2 Co at 3.70 Å, 4 Y at 4.51 Å
In ×1 at 0.5000 0.5000 0.0000; neighbours 4 Y at 3.19 Å, 8 In at 3.19 Å
In ×4 at 0.5000 0.0000 0.6941; neighbours 2 Co at 2.67 Å, 7 In at 2.87–3.19 Å, 2 Y at 3.19 Å
Co ×1 at 0.0000 0.0000 0.5000; neighbours 8 In at 2.67 Å, 2 Y at 3.70 Å
Volume 150.5 Å³ per formula unit, formation energy -0.357 eV/atom
Same arrangement of atoms: NdCoIn5, PrIrIn5, TmRhIn5, CeRhIn5

Li3Mn3CrO8
Space group P2_1 (No. 4), 30 atoms in the conventional cell
Cell: a = 5.704 Å, b = 9.328 Å, c = 5.735 Å, β = 118.87 °
Li ×2 at 0.8318 0.4430 0.6501; neighbours 6 O at 1.93–2.28 Å
Li ×2 at 0.3678 0.4431 0.1777; neighbours 6 O at 1.93–2.29 Å
Li ×2 at 0.8410 0.4453 0.1658; neighbours 6 O at 1.93–2.21 Å
Mn ×2 at 0.8333 0.7162 0.6581; neighbours 6 O at 1.91–2.12 Å
Mn ×2 at 0.3379 0.7129 0.1635; neighbours 6 O at 1.91–1.95 Å
Mn ×2 at 0.8355 0.7121 0.1625; neighbours 6 O at 1.88–2.12 Å
Cr ×2 at 0.6512 0.9880 0.3330; neighbours 6 O at 1.98–2.02 Å
O ×2 at 0.8122 0.0874 0.6813; neighbours 2 Mn at 1.91–2.11 Å, 1 Cr at 1.98 Å, 2 Li at 2.08–2.18 Å
O ×2 at 0.5066 0.8356 0.4779; neighbours 2 Mn at 1.95–1.98 Å, 2 Li at 1.97–2.01 Å, 1 Cr at 2.01 Å
O ×2 at 0.6551 0.5977 0.2987; neighbours 3 Mn at 1.89–2.12 Å, 3 Li at 2.04–2.28 Å
O ×2 at 0.0177 0.8248 0.0287; neighbours 3 Mn at 1.88–2.12 Å, 3 Li at 1.95–2.22 Å
O ×2 at 0.3110 0.0965 0.1722; neighbours 2 Mn at 1.91–2.00 Å, 1 Cr at 1.98 Å, 2 Li at 2.13–2.21 Å
O ×2 at 0.9567 0.8465 0.4824; neighbours 2 Mn at 1.92–2.05 Å, 2 Li at 1.93–2.00 Å, 1 Cr at 2.02 Å
O ×2 at 0.4969 0.8485 0.0330; neighbours 2 Mn at 1.91–2.12 Å, 2 Li at 1.93 Å, 1 Cr at 1.99 Å
O ×2 at 0.8274 0.1045 0.1635; neighbours 2 Mn at 1.93–1.99 Å, 1 Cr at 2.02 Å, 2 Li at 2.28 Å
Volume 133.6 Å³ per formula unit, formation energy -2.132 eV/atom

Er2Fe14C
Space group P4_2/mnm (No. 136), 68 atoms in the conventional cell
Cell: a = 8.698 Å, c = 11.711 Å
Er ×4 at 0.8557 0.1443 0.0000; neighbours 1 C at 2.77 Å, 16 Fe at 3.00–3.34 Å, 3 Er at 3.55–3.64 Å
Er ×4 at 0.7582 0.2418 0.5000; neighbours 16 Fe at 2.95–3.23 Å, 2 Er at 3.64 Å
Fe ×16 at 0.7260 0.9362 0.6217; neighbours 1 C at 1.98 Å, 10 Fe at 2.45–2.85 Å, 2 Er at 3.00–3.03 Å
Fe ×16 at 0.0351 0.3575 0.1746; neighbours 10 Fe at 2.35–2.61 Å, 2 Er at 2.95–3.17 Å
Fe ×4 at 0.5000 0.5000 0.8922; neighbours 2 C at 2.04 Å, 9 Fe at 2.45–2.77 Å, 2 Er at 3.23 Å
Fe ×8 at 0.0967 0.0967 0.2019; neighbours 9 Fe at 2.35–2.75 Å, 3 Er at 3.09–3.19 Å
Fe ×8 at 0.8162 0.1838 0.2549; neighbours 12 Fe at 2.61–2.77 Å, 2 Er at 2.96–3.03 Å
Fe ×4 at 0.0000 0.5000 0.5000; neighbours 8 Fe at 2.41–2.49 Å, 4 Er at 3.08–3.34 Å
C ×4 at 0.1305 0.1305 0.5000; neighbours 6 Fe at 1.98–2.04 Å, 1 Er at 2.77 Å
Volume 221.5 Å³ per formula unit, formation energy -0.049 eV/atom
Same arrangement of atoms: Lu2Fe14C, Tb2Fe14C, Tm2Fe14C, Gd2Fe14C

Li2CoSnO4
Space group Imma (No. 74), 32 atoms in the conventional cell
Cell: a = 5.997 Å, b = 6.093 Å, c = 8.582 Å
Li ×4 at 0.5000 0.0000 0.5000; neighbours 6 O at 2.19–2.27 Å
Li ×4 at 0.2500 0.7500 0.7500; neighbours 6 O at 2.13–2.19 Å
Co ×4 at 0.2500 0.7500 0.2500; neighbours 6 O at 2.09–2.17 Å
Sn ×4 at 0.0000 0.0000 0.5000; neighbours 6 O at 2.03–2.09 Å
O ×8 at 0.7624 0.7500 0.5021; neighbours 2 Sn at 2.09 Å, 3 Li at 2.13–2.19 Å, 1 Co at 2.17 Å
O ×8 at 0.5000 0.0111 0.7639; neighbours 1 Sn at 2.03 Å, 2 Co at 2.09 Å, 3 Li at 2.19–2.27 Å
Volume 78.4 Å³ per formula unit, formation energy -1.918 eV/atom

PbMoO3
Space group Pm-3m (No. 221), 5 atoms in the conventional cell
Cell: a = 3.981 Å
Mo ×1 at 0.0000 0.0000 0.0000; neighbours 6 O at 1.99 Å
Pb ×1 at 0.5000 0.5000 0.5000; neighbours 12 O at 2.81 Å
O ×3 at 0.0000 0.0000 0.5000; neighbours 2 Mo at 1.99 Å, 4 Pb at 2.81 Å
Volume 63.1 Å³ per formula unit, formation energy -1.605 eV/atom
Same arrangement of atoms: TlMgF3, KCrCl3, CsUBr3, RbPaO3

K2WO4
Space group P2_1/c (No. 14), 28 atoms in the conventional cell
Cell: a = 6.260 Å, b = 7.716 Å, c = 11.821 Å, β = 117.05 °
K ×4 at 0.7807 0.3383 0.0664; neighbours 8 O at 2.58–3.54 Å
K ×4 at 0.5049 0.5018 0.2865; neighbours 8 O at 2.72–3.13 Å
W ×4 at 0.8540 0.7829 0.0822; neighbours 4 O at 1.77–1.79 Å
O ×4 at 0.7763 0.0046 0.0525; neighbours 1 W at 1.77 Å, 3 K at 2.58–3.13 Å
O ×4 at 0.6720 0.6842 0.1443; neighbours 1 W at 1.78 Å, 4 K at 2.74–3.00 Å
O ×4 at 0.7865 0.8260 0.4367; neighbours 1 W at 1.78 Å, 5 K at 2.73–3.54 Å
O ×4 at 0.8361 0.2575 0.3090; neighbours 1 W at 1.79 Å, 4 K at 2.72–3.30 Å
Volume 127.1 Å³ per formula unit, formation energy -2.318 eV/atom

MgH2
Space group Pbcn (No. 60), 12 atoms in the conventional cell
Cell: a = 4.451 Å, b = 5.376 Å, c = 4.878 Å
Mg ×4 at 0.0000 0.3332 0.7500; neighbours 6 H at 1.89–1.98 Å
H ×8 at 0.2287 0.3905 0.4198; neighbours 3 Mg at 1.89–1.98 Å
Volume 29.2 Å³ per formula unit, formation energy -0.265 eV/atom

---

Crystal structure (±0.7 kcal/mol per atom)

### MgMo2W2Te4Se2S2
Space group P3m1 (No. 156), 13 atoms in the conventional cell
Cell: a = 3.417 Å, c = 36.022 Å
Mg ×1 at 0.3333 0.6667 0.3681; neighbours 3 S at 2.51 Å, 3 Se at 2.76 Å
Te ×1 at 0.6667 0.3333 0.7068; neighbours 3 W at 2.70 Å
Te ×1 at 0.0000 0.0000 0.0484; neighbours 3 W at 2.70 Å
Te ×1 at 0.0000 0.0000 0.1508; neighbours 3 W at 2.70 Å
Te ×1 at 0.6667 0.3333 0.6044; neighbours 3 W at 2.70 Å
Mo ×1 at 0.6667 0.3333 0.4699; neighbours 6 Se at 2.54–2.63 Å
Mo ×1 at 0.0000 0.0000 0.2777; neighbours 6 S at 2.44–2.60 Å
W ×1 at 0.6667 0.3333 0.0995; neighbours 6 Te at 2.70 Å, 6 W at 3.42 Å
W ×1 at 0.0000 0.0000 0.6557; neighbours 6 Te at 2.70 Å, 6 W at 3.42 Å
Se ×1 at 0.0000 0.0000 0.4217; neighbours 3 Mo at 2.63 Å, 3 Mg at 2.76 Å
Se ×1 at 0.0000 0.0000 0.5144; neighbours 3 Mo at 2.54 Å
S ×1 at 0.6667 0.3333 0.3249; neighbours 3 Mg at 2.51 Å, 3 Mo at 2.60 Å
S ×1 at 0.6667 0.3333 0.2380; neighbours 3 Mo at 2.44 Å
Volume 364.2 Å³ per formula unit, formation energy -110 kcal/mol

---

YW2TeO8 polymorphs (±8 kJ/mol)

a) P-1, 161.8 Å³ per formula unit, relative energy 49.1 kJ/mol; a = 4.947 Å, b = 5.736 Å, c = 6.390 Å, α = 108.1 °, β = 107.5 °, γ = 93.8 °
   Y: 6 O at 2.34–2.44 Å
   Te: 2 O at 2.13 Å
   W: 6 O at 1.76–2.16 Å
   O: 1 to 2 W at 1.76–2.16 Å, 0 to 1 Y at 2.34–2.44 Å, 0 to 1 Te at 2.13 Å

b) P-1, 165.4 Å³ per formula unit, relative energy 0.0 kJ/mol; a = 4.844 Å, b = 6.731 Å, c = 10.654 Å, α = 106.3 °, β = 92.0 °, γ = 96.1 °
   Y: 6 O at 2.26–2.44 Å
   Te: 3 O at 2.04–2.28 Å
   W: 6 O at 1.73–2.27 Å, 0 to 1 W at 2.68 Å
   O: 1 to 2 W at 1.73–2.27 Å, 0 to 1 Te at 2.04–2.28 Å, 0 to 1 Y at 2.26–2.44 Å

---

WTe2 polymorphs (±1.9 kJ/mol)

A) R3m, 75.0 Å³ per formula unit, relative energy 6.1 kJ/mol; a = 3.514 Å, c = 21.041 Å
   Te (0.667, 0.333, 0.537): 3 W at 2.72 Å
   Te (0.333, 0.667, 0.699): 3 W at 2.72 Å
   W (0.667, 0.333, 0.785): 6 Te at 2.72 Å, 6 W at 3.51 Å
B) P6_3/mmc, 74.8 Å³ per formula unit, relative energy 5.7 kJ/mol; a = 3.510 Å, c = 14.014 Å
   Te (0.333, 0.667, 0.879): 3 W at 2.72 Å
   W (0.333, 0.667, 0.250): 6 Te at 2.72 Å, 6 W at 3.51 Å
C) Pmn2_1, 76.2 Å³ per formula unit, relative energy 0.0 kJ/mol; a = 3.466 Å, b = 6.263 Å, c = 14.043 Å
   Te (0.500, 0.293, 0.903): 3 W at 2.80 Å
   Te (0.500, 0.199, 0.360): 3 W at 2.70–2.71 Å
   Te (0.000, 0.358, 0.655): 3 W at 2.70 Å
   Te (0.000, 0.148, 0.112): 3 W at 2.80 Å
   W (0.500, 0.459, 0.515): 6 Te at 2.70–2.81 Å, 4 W at 2.85–3.47 Å
   W (0.500, 0.900, 0.000): 6 Te at 2.70–2.81 Å, 4 W at 2.85–3.47 Å
D) P-3m1, 100.4 Å³ per formula unit, relative energy 12.4 kJ/mol; a = 3.510 Å, c = 37.644 Å
   Te (0.333, 0.667, 0.955): 3 W at 2.72 Å
   Te (0.333, 0.667, 0.327): 3 W at 2.71 Å
   Te (0.667, 0.333, 0.769): 3 W at 2.72 Å
   Te (0.667, 0.333, 0.141): 3 W at 2.72 Å
   W (0.333, 0.667, 0.721): 6 Te at 2.71 Å, 6 W at 3.51 Å
   W (0.333, 0.667, 0.093): 6 Te at 2.72 Å, 6 W at 3.51 Å
E) P-3m1, 120.9 Å³ per formula unit, relative energy 19.0 kJ/mol; a = 3.509 Å, c = 22.673 Å
   Te (0.333, 0.667, 0.234): 3 W at 2.71 Å
   Te (0.667, 0.333, 0.925): 3 W at 2.72 Å
   W (0.333, 0.667, 0.845): 6 Te at 2.71 Å, 6 W at 3.51 Å
F) P-6m2, 109.1 Å³ per formula unit, relative energy 14.6 kJ/mol; a = 3.510 Å, c = 30.695 Å
   Te (0.667, 0.333, 0.059): 3 W at 2.72 Å
   Te (0.000, 0.000, 0.713): 3 W at 2.71 Å
   Te (0.000, 0.000, 0.169): 3 W at 2.72 Å
   W (0.667, 0.333, 0.772): 6 Te at 2.71 Å, 6 W at 3.51 Å
   W (0.000, 0.000, 0.000): 6 Te at 2.72 Å, 6 W at 3.51 Å